# Relaxed crystal structures (calculated, from a machine-learned potential, ±0.05 eV/atom)

Nd2PdIn8
Space group P4/mmm (No. 123), 11 atoms in the conventional cell
Cell: a = 4.635 Å, c = 12.051 Å
Nd ×2 at 0.0000 0.0000 0.3093; neighbours 12 In at 3.22–3.28 Å, 1 Pd at 3.73 Å, 5 Nd at 4.60–4.64 Å
In ×4 at 0.5000 0.0000 0.1237; neighbours 2 Pd at 2.76 Å, 7 In at 2.98–3.28 Å, 2 Nd at 3.22 Å
In ×2 at 0.5000 0.5000 0.3069; neighbours 8 In at 3.20–3.28 Å, 4 Nd at 3.28 Å
In ×2 at 0.5000 0.0000 0.5000; neighbours 4 Nd at 3.26 Å, 8 In at 3.28 Å
Pd ×1 at 0.0000 0.0000 0.0000; neighbours 8 In at 2.76 Å, 2 Nd at 3.73 Å
Volume 258.9 Å³ per formula unit, formation energy -0.591 eV/atom

---

PmNdIn2
Space group Fm-3m (No. 225), 16 atoms in the conventional cell
Cell: a = 7.611 Å
Pm ×4 at 0.5000 0.5000 0.0000; neighbours 8 In at 3.30 Å, 6 Nd at 3.81 Å
Nd ×4 at 0.0000 0.0000 0.5000; neighbours 8 In at 3.30 Å, 6 Pm at 3.81 Å
In ×8 at 0.7500 0.7500 0.2500; neighbours 4 Nd at 3.30 Å, 4 Pm at 3.30 Å
Volume 110.2 Å³ per formula unit, formation energy -0.617 eV/atom

---

PrNdIn2
Space group Fm-3m (No. 225), 16 atoms in the conventional cell
Cell: a = 7.652 Å
Pr ×4 at 0.0000 0.5000 0.0000; neighbours 8 In at 3.31 Å, 6 Nd at 3.83 Å
Nd ×4 at 0.0000 0.0000 0.0000; neighbours 8 In at 3.31 Å, 6 Pr at 3.83 Å
In ×8 at 0.7500 0.7500 0.2500; neighbours 4 Nd at 3.31 Å, 4 Pr at 3.31 Å
Volume 112.0 Å³ per formula unit, formation energy -0.623 eV/atom

---

NdPt4In
Space group F-43m (No. 216), 24 atoms in the conventional cell
Cell: a = 7.573 Å
Nd ×4 at 0.0000 0.0000 0.5000; neighbours 12 Pt at 3.14 Å, 4 In at 3.28 Å
In ×4 at 0.7500 0.7500 0.7500; neighbours 12 Pt at 3.14 Å, 4 Nd at 3.28 Å
Pt ×16 at 0.8755 0.8755 0.1245; neighbours 6 Pt at 2.67–2.69 Å, 3 In at 3.14 Å, 3 Nd at 3.14 Å
Volume 108.6 Å³ per formula unit, formation energy -0.825 eV/atom

---

Nd6Pt13In22
Space group C2/m (No. 12), 82 atoms in the conventional cell
Cell: a = 27.883 Å, b = 4.404 Å, c = 14.708 Å, β = 111.95 °
Nd ×4 at 0.4527 0.0000 0.2982; neighbours 8 Pt at 2.99–4.02 Å, 9 In at 3.15–3.44 Å, 2 Nd at 4.40 Å
Nd ×4 at 0.3374 0.5000 0.4696; neighbours 6 Pt at 2.75–4.09 Å, 10 In at 3.20–3.54 Å, 2 Nd at 4.40 Å
Nd ×4 at 0.3211 0.5000 0.9179; neighbours 7 Pt at 3.17–4.15 Å, 11 In at 3.19–4.05 Å, 2 Nd at 4.40 Å
In ×4 at 0.3261 0.0000 0.2804; neighbours 4 Pt at 2.77–2.96 Å, 7 In at 3.35–3.54 Å, 4 Nd at 3.44–4.05 Å
In ×4 at 0.3754 0.5000 0.1670; neighbours 4 Pt at 2.69–2.75 Å, 5 In at 2.92–3.35 Å, 3 Nd at 3.18–3.40 Å
In ×4 at 0.4355 0.0000 0.4977; neighbours 5 Pt at 2.73–2.87 Å, 3 In at 3.14–3.50 Å, 4 Nd at 3.15–3.43 Å
In ×4 at 0.3564 0.5000 0.7172; neighbours 5 Pt at 2.79–2.86 Å, 6 In at 3.21–3.40 Å, 2 Nd at 3.44–3.48 Å
In ×4 at 0.2280 0.5000 0.2476; neighbours 3 Pt at 2.71–2.83 Å, 6 In at 2.91–3.40 Å, 3 Nd at 3.19–3.54 Å
In ×4 at 0.2376 0.0000 0.9165; neighbours 3 Pt at 2.71 Å, 6 In at 2.91–3.54 Å, 3 Nd at 3.20–3.40 Å
In ×4 at 0.4085 0.0000 0.0461; neighbours 4 Pt at 2.74–2.78 Å, 5 In at 3.13–3.19 Å, 3 Nd at 3.30–3.44 Å
In ×4 at 0.0554 0.0000 0.0652; neighbours 4 Pt at 2.82–3.03 Å, 6 In at 2.97–3.23 Å, 1 Nd at 3.36 Å
In ×4 at 0.4581 0.5000 0.6607; neighbours 4 Pt at 2.78–3.00 Å, 5 In at 3.14–3.24 Å, 3 Nd at 3.21–3.49 Å
In ×4 at 0.2124 0.5000 0.4350; neighbours 4 Pt at 2.75–2.83 Å, 5 In at 2.95–3.21 Å, 3 Nd at 3.20–3.33 Å
In ×4 at 0.0288 0.5000 0.1781; neighbours 4 Pt at 2.67–2.75 Å, 5 In at 3.01–3.19 Å, 1 Nd at 3.23 Å
Pt ×4 at 0.1190 0.5000 0.1536; neighbours 7 In at 2.67–2.83 Å, 2 Nd at 3.17 Å, 1 Pt at 3.20 Å
Pt ×4 at 0.4005 0.5000 0.3637; neighbours 5 In at 2.71–2.96 Å, 1 Pt at 2.75 Å, 3 Nd at 2.75–2.99 Å
Pt ×4 at 0.0328 0.0000 0.8617; neighbours 8 In at 2.72–3.03 Å, 3 Nd at 3.35–4.15 Å
Pt ×4 at 0.3939 0.0000 0.6390; neighbours 7 In at 2.73–2.86 Å, 1 Pt at 3.20 Å, 3 Nd at 3.26–4.02 Å
Pt ×4 at 0.2516 0.0000 0.3636; neighbours 7 In at 2.71–2.83 Å, 4 Nd at 3.20–4.09 Å
Pt ×2 at 0.5000 0.5000 0.5000; neighbours 2 Pt at 2.75 Å, 6 In at 2.84–3.00 Å, 4 Nd at 3.53 Å
Pt ×4 at 0.3203 0.0000 0.0884; neighbours 7 In at 2.69–2.77 Å, 4 Nd at 3.34–3.91 Å
Volume 837.6 Å³ per formula unit, formation energy -0.792 eV/atom

---

NdRhIn5
Space group P4/mmm (No. 123), 7 atoms in the conventional cell
Cell: a = 4.596 Å, c = 7.456 Å
Nd ×1 at 0.0000 0.0000 0.0000; neighbours 12 In at 3.22–3.25 Å, 2 Rh at 3.73 Å, 4 Nd at 4.60 Å
In ×1 at 0.5000 0.5000 0.0000; neighbours 8 In at 3.22 Å, 4 Nd at 3.25 Å
In ×4 at 0.0000 0.5000 0.3035; neighbours 2 Rh at 2.73 Å, 7 In at 2.93–3.25 Å, 2 Nd at 3.22 Å
Rh ×1 at 0.0000 0.0000 0.5000; neighbours 8 In at 2.73 Å, 2 Nd at 3.73 Å
Volume 157.5 Å³ per formula unit, formation energy -0.591 eV/atom


# Relaxed crystal structures (±5 kJ/mol per atom)

### Nd2Rh2In
Space group P4/mbm (No. 127), 10 atoms in the conventional cell
Cell: a = 7.458 Å, c = 3.900 Å
Nd ×4 at 0.6699 0.1699 0.5000
In ×2 at 0.5000 0.5000 0.0000
Rh ×4 at 0.3643 0.1357 0.0000
Volume 108.5 Å³ per formula unit, formation energy −363 kJ/mol
Same arrangement of atoms: Ce2Pd2Cd, MgDy2Pd2, Pr2Au2Cd, MgLa2Ni2

### Nd3InS6
Space group P2_12_12 (No. 18), 40 atoms in the conventional cell
Cell: a = 13.609 Å, b = 16.594 Å, c = 3.950 Å
Nd ×4 at 0.0369 0.2787 0.7566
Nd ×4 at 0.2485 0.1092 0.7607
Nd ×4 at 0.3091 0.3567 0.2455
In ×2 at 0.0000 0.0000 0.2549
In ×2 at 0.5000 0.0000 0.9037
S ×4 at 0.3982 0.0893 0.2663
S ×4 at 0.3104 0.4822 0.7446
S ×4 at 0.1077 0.3905 0.2587
S ×4 at 0.1777 0.2170 0.2580
S ×4 at 0.3863 0.2554 0.7466
S ×4 at 0.0205 0.1031 0.7551
Volume 223.0 Å³ per formula unit, formation energy −1945 kJ/mol

### Nd4InSbS9
Space group P4_32_12 (No. 96), 120 atoms in the conventional cell
Cell: a = 10.022 Å, c = 27.683 Å
Nd ×8 at 0.0595 0.7244 0.1619
Nd ×8 at 0.0114 0.6502 0.3031
Nd ×8 at 0.7334 0.5017 0.1999
Nd ×8 at 0.0569 0.2724 0.1573
In ×8 at 0.2964 0.5130 0.0464
Sb ×8 at 0.3583 0.4913 0.1941
S ×8 at 0.5103 0.6778 0.2118
S ×8 at 0.0209 0.1885 0.0502
S ×8 at 0.9902 0.9952 0.1483
S ×8 at 0.1021 0.5042 0.0993
S ×4 at 0.3036 0.3036 0.0000
S ×8 at 0.2078 0.1975 0.2438
S ×8 at 0.0046 0.4985 0.2187
S ×8 at 0.2986 0.1752 0.1232
S ×8 at 0.2982 0.8097 0.1217
S ×4 at 0.1825 0.8175 0.2500
Volume 347.6 Å³ per formula unit, formation energy −2608 kJ/mol
Same arrangement of atoms: Sm4InSbS9, Pr4InSbS9

### NdSmIn2
Space group Fm-3m (No. 225), 16 atoms in the conventional cell
Cell: a = 7.603 Å
Nd ×4 at 0.5000 0.5000 0.5000
Sm ×4 at 0.5000 0.0000 0.5000
In ×8 at 0.2500 0.2500 0.2500
Volume 109.9 Å³ per formula unit, formation energy −239 kJ/mol
Same arrangement of atoms: PuAu2Cd, YbAu2Cd, SmDyZn2, PmHoAl2